Crystal structures (calculated, machine-learned potential, ±5 kJ/mol per atom)

### Ge3As4
Space group P-43m (No. 215), 7 atoms in the conventional cell
Cell: a = 5.410 Å
Ge ×3 at 0.5000 0.5000 0.0000; neighbours 4 As at 2.46 Å
As ×4 at 0.2178 0.2178 0.2178; neighbours 3 Ge at 2.46 Å
Volume 158.3 Å³ per formula unit, formation energy -4 kJ/mol

---

### GeAs3
Space group R3m (No. 160), 12 atoms in the conventional cell
Cell: a = 3.716 Å, c = 21.165 Å
Ge ×3 at 0.3333 0.6667 0.0538; neighbours 3 As at 2.45 Å
As ×3 at 0.6667 0.3333 0.2202; neighbours 3 As at 2.52 Å
As ×3 at 0.0000 0.0000 0.1100; neighbours 3 Ge at 2.45 Å
As ×3 at 0.3333 0.6667 0.2829; neighbours 3 As at 2.52 Å
Volume 84.4 Å³ per formula unit, formation energy 22 kJ/mol

---

### Ge19As4I4
Space group P-43n (No. 218), 54 atoms in the conventional cell
Cell: a = 10.611 Å
Ge ×24 at 0.5024 0.6173 0.8099; neighbours 3 Ge at 2.44–2.49 Å, 1 As at 2.49 Å
Ge ×8 at 0.6822 0.6822 0.6822; neighbours 3 Ge at 2.44 Å, 1 As at 2.45 Å
Ge ×6 at 0.5000 0.7500 0.0000; neighbours 4 Ge at 2.46 Å
As ×8 at 0.3155 0.3155 0.3155; neighbours 4 Ge at 2.45–2.49 Å
I ×6 at 0.5000 0.0000 0.7500
I ×2 at 0.5000 0.5000 0.5000
Volume 597.4 Å³ per formula unit, formation energy -378 kJ/mol